# Crystal structures of Li3BN2 (calculated, ±4 kJ/mol)

A) P4_2/mnm, 55.3 Å³ per formula unit, relative energy 1.0 kJ/mol
   Li: 4 N at 2.10 Å
   Li: 2 N at 1.93 Å
   B: 2 N at 1.34 Å
   N: 1 B at 1.34 Å, 5 Li at 1.93–2.10 Å
B) I4_1/amd, 55.1 Å³ per formula unit, relative energy 2.0 kJ/mol
   Li: 2 N at 1.96 Å
   Li: 4 N at 2.07–2.15 Å
   B: 2 N at 1.34 Å
   N: 1 B at 1.34 Å, 5 Li at 1.96–2.15 Å
C) P2_1/c, 55.4 Å³ per formula unit, relative energy 0.0 kJ/mol
   Li: 4 N at 1.96–2.43 Å
   Li: 4 N at 2.00–2.48 Å
   Li: 4 N at 2.07–2.17 Å
   B: 2 N at 1.33 Å
   N: 1 B at 1.34 Å, 6 Li at 2.00–2.43 Å
   N: 1 B at 1.33 Å, 6 Li at 1.96–2.48 Å

# Crystal structures of Li3BeCPO7 (±2 kcal/mol)

A) P-1, 128.4 Å³ per formula unit, relative energy 0.0 kcal/mol
   Li: 3 to 5 O at 1.89–2.24 Å
   Be: 4 O at 1.60–1.65 Å
   P: 4 O at 1.51–1.55 Å
   C: 3 O at 1.26–1.31 Å
   O: 0 to 1 C at 1.26–1.31 Å, 0 to 3 Li at 1.89–2.24 Å, 0 to 1 Be at 1.60–1.65 Å, 0 to 1 P at 1.51–1.55 Å
B) P2_1, 127.2 Å³ per formula unit, relative energy 11.2 kcal/mol
   Li: 3 to 4 O at 1.84–2.29 Å
   Be: 4 O at 1.59–1.70 Å
   P: 4 O at 1.51–1.55 Å
   C: 3 O at 1.26–1.31 Å
   O: 0 to 1 C at 1.26–1.31 Å, 1 to 2 Li at 1.84–2.29 Å, 0 to 1 Be at 1.59–1.70 Å, 0 to 1 P at 1.51–1.55 Å